Crystal structure (calculated, machine-learned potential, ±5 kJ/mol per atom)

LaGaBi2
Space group P6/mmm (No. 191), 24 atoms in the conventional cell
Cell: a = 13.522 Å, c = 4.355 Å
La ×6 at 0.2254 0.4509 0.5000
Ga ×6 at 0.8173 0.0000 0.5000
Bi ×6 at 0.6753 0.0000 0.0000
Bi ×3 at 0.5000 0.0000 0.5000
Bi ×2 at 0.3333 0.6667 0.0000
Bi ×1 at 0.0000 0.0000 0.0000
Volume 114.9 Å³ per formula unit, formation energy -264 kJ/mol